# Na3ZrTiSi2PO12 polymorphs (computed, ±3 kcal/mol)

A) P1, 251.5 Å³ per formula unit, energy above the lowest 0.0 kcal/mol
   Na: 6 to 8 O at 2.27–3.02 Å
   Zr: 6 O at 1.94–2.23 Å
   Ti: 6 O at 1.78–2.17 Å
   Si: 4 O at 1.60–1.66 Å
   P: 4 O at 1.52–1.55 Å
   O: 0 to 1 Si at 1.60–1.66 Å, 0 to 1 Ti at 1.78–2.17 Å, 0 to 3 Na at 2.27–3.02 Å, 0 to 1 Zr at 1.94–2.23 Å, 0 to 1 P at 1.52–1.55 Å

B) P1, 250.5 Å³ per formula unit, energy above the lowest 0.7 kcal/mol
   Na: 6 to 8 O at 2.32–3.03 Å
   Zr: 6 O at 1.95–2.22 Å
   Ti: 6 O at 1.80–2.15 Å
   Si: 4 O at 1.61–1.65 Å
   P: 4 O at 1.52–1.55 Å
   O: 0 to 1 P at 1.52–1.55 Å, 0 to 1 Zr at 1.95–2.22 Å, 0 to 3 Na at 2.32–3.03 Å, 0 to 1 Si at 1.61–1.65 Å, 0 to 1 Ti at 1.80–2.15 Å

* * *

# Na4Al3Ge3NO15 polymorphs (±4 kcal/mol)

1) P1, 377.1 Å³ per formula unit, energy above the lowest 0.0 kcal/mol
   Na: 4 to 6 O at 2.24–3.04 Å
   Al: 4 O at 1.74 Å
   Ge: 4 O at 1.73 Å
   N: 2 to 3 O at 1.21–1.37 Å
   O: 0 to 1 Ge at 1.73 Å, 0 to 1 Al at 1.74 Å, 1 to 3 Na at 2.24–3.04 Å, 0 to 1 N at 1.21–1.37 Å, 0 to 1 O at 1.40 Å

2) P2, 370.6 Å³ per formula unit, energy above the lowest 22.2 kcal/mol
   Na: 4 to 6 O at 2.27–2.89 Å
   Al: 4 O at 1.74 Å
   Ge: 4 O at 1.73 Å
   N: 2 to 4 O at 1.26–1.34 Å
   O: 0 to 1 Ge at 1.73 Å, 0 to 1 Al at 1.74 Å, 1 to 3 Na at 2.27–2.89 Å, 0 to 1 N at 1.26–1.34 Å